## Relaxed crystal structures (computed, ±0.05 eV/atom)

Sr3LaAl3TaO12
Space group Pm (No. 6), 20 atoms in the conventional cell
Cell: a = 7.662 Å, b = 3.857 Å, c = 7.706 Å, β = 90.13 °
Sr ×1 at 0.7292 0.5000 0.2573; neighbours 12 O at 2.60–2.92 Å
Sr ×1 at 0.2698 0.5000 0.2540; neighbours 12 O at 2.59–2.84 Å
Sr ×1 at 0.7332 0.5000 0.7460; neighbours 12 O at 2.60–2.85 Å
La ×1 at 0.2734 0.5000 0.7468; neighbours 12 O at 2.52–2.82 Å
Ta ×1 at 0.9969 0.0000 0.0033; neighbours 6 O at 1.93–1.97 Å
Al ×1 at 0.5000 0.0000 0.0039; neighbours 6 O at 1.88–1.98 Å
Al ×1 at 0.9986 0.0000 0.5005; neighbours 6 O at 1.86–1.93 Å
Al ×1 at 0.5020 0.0000 0.4968; neighbours 6 O at 1.89–1.98 Å
O ×1 at 0.4948 0.5000 0.9935; neighbours 2 Al at 1.93 Å, 1 La at 2.54 Å, 3 Sr at 2.64–2.71 Å
O ×1 at 0.0049 0.5000 0.9955; neighbours 2 Ta at 1.93 Å, 1 La at 2.82 Å, 3 Sr at 2.83–2.92 Å
O ×1 at 0.4952 0.5000 0.5054; neighbours 2 Al at 1.93 Å, 1 La at 2.52 Å, 3 Sr at 2.59–2.62 Å
O ×1 at 0.0019 0.5000 0.5018; neighbours 2 Al at 1.93 Å, 3 Sr at 2.79–2.81 Å, 1 La at 2.81 Å
O ×1 at 0.9991 0.0000 0.2534; neighbours 1 Al at 1.90 Å, 1 Ta at 1.93 Å, 4 Sr at 2.83 Å
O ×1 at 0.5010 0.0000 0.2516; neighbours 2 Al at 1.89–1.91 Å, 4 Sr at 2.60 Å
O ×1 at 0.0070 0.0000 0.7474; neighbours 1 Al at 1.90 Å, 1 Ta at 1.97 Å, 2 La at 2.81 Å, 2 Sr at 2.85 Å
O ×1 at 0.4895 0.0000 0.7476; neighbours 2 Al at 1.94–1.98 Å, 2 La at 2.54 Å, 2 Sr at 2.68 Å
O ×1 at 0.7451 0.0000 0.9965; neighbours 1 Al at 1.88 Å, 1 Ta at 1.93 Å, 4 Sr at 2.73–2.79 Å
O ×1 at 0.2538 0.0000 0.9966; neighbours 1 Al at 1.89 Å, 1 Ta at 1.97 Å, 2 La at 2.73 Å, 2 Sr at 2.77 Å
O ×1 at 0.7558 0.0000 0.5038; neighbours 2 Al at 1.86–1.95 Å, 4 Sr at 2.69–2.71 Å
O ×1 at 0.2433 0.0000 0.5037; neighbours 2 Al at 1.87–1.98 Å, 2 La at 2.70 Å, 2 Sr at 2.73 Å
Volume 227.7 Å³ per formula unit, formation energy -3.350 eV/atom

SrLa4Al4TiO15
Space group Pmma (No. 51), 50 atoms in the conventional cell
Cell: a = 5.355 Å, b = 3.801 Å, c = 26.830 Å
Sr ×2 at 0.7500 0.0000 0.0531; neighbours 12 O at 2.68–2.86 Å
La ×2 at 0.7500 0.0000 0.8456; neighbours 12 O at 2.63–2.70 Å
La ×2 at 0.2500 0.0000 0.7477; neighbours 12 O at 2.61–2.68 Å
La ×2 at 0.7500 0.0000 0.6484; neighbours 12 O at 2.65–2.68 Å
La ×2 at 0.2500 0.0000 0.5495; neighbours 12 O at 2.65–2.68 Å
Ti ×2 at 0.2500 0.5000 0.0520; neighbours 6 O at 1.90–1.93 Å
Al ×2 at 0.2500 0.5000 0.8466; neighbours 6 O at 1.89 Å
Al ×2 at 0.7500 0.5000 0.7473; neighbours 6 O at 1.88–1.90 Å
Al ×2 at 0.2500 0.5000 0.6485; neighbours 6 O at 1.89 Å
Al ×2 at 0.7500 0.5000 0.5495; neighbours 6 O at 1.89 Å
O ×2 at 0.2500 0.0000 0.0537; neighbours 2 Ti at 1.90 Å, 3 Sr at 2.68–2.86 Å, 1 La at 2.70 Å
O ×2 at 0.2500 0.0000 0.8450; neighbours 2 Al at 1.90 Å, 3 La at 2.61–2.68 Å, 1 Sr at 2.73 Å
O ×2 at 0.7500 0.0000 0.7475; neighbours 2 Al at 1.90 Å, 4 La at 2.63–2.68 Å
O ×2 at 0.2500 0.0000 0.6483; neighbours 2 Al at 1.90 Å, 4 La at 2.65–2.68 Å
O ×2 at 0.7500 0.0000 0.5495; neighbours 2 Al at 1.90 Å, 4 La at 2.65–2.68 Å
O ×2 at 0.0000 0.5000 0.0000; neighbours 2 Ti at 1.93 Å, 4 Sr at 2.73 Å
O ×4 at 0.5012 0.5000 0.8959; neighbours 1 Al at 1.89 Å, 1 Ti at 1.93 Å, 2 La at 2.68 Å, 2 Sr at 2.70 Å
O ×4 at 0.9985 0.5000 0.7971; neighbours 2 Al at 1.89 Å, 4 La at 2.66–2.68 Å
O ×4 at 0.4999 0.5000 0.6980; neighbours 2 Al at 1.88 Å, 4 La at 2.68 Å
O ×4 at 0.9999 0.5000 0.5990; neighbours 2 Al at 1.89 Å, 4 La at 2.68 Å
O ×2 at 0.5000 0.5000 0.5000; neighbours 2 Al at 1.89 Å, 4 La at 2.68 Å
Volume 273.0 Å³ per formula unit, formation energy -3.682 eV/atom

LaAl9Ti2O19
Space group C2/c (No. 15), 248 atoms in the conventional cell
Cell: a = 22.505 Å, b = 10.941 Å, c = 9.676 Å, β = 98.49 °
La ×8 at 0.9467 0.6263 0.5643; neighbours 12 O at 2.56–2.93 Å
Ti ×8 at 0.6016 0.1150 0.6311; neighbours 6 O at 1.87–2.17 Å
Ti ×8 at 0.8107 0.1226 0.3694; neighbours 6 O at 1.84–2.10 Å
Al ×8 at 0.7728 0.8758 0.1801; neighbours 4 O at 1.74–1.81 Å
Al ×8 at 0.6951 0.7372 0.4078; neighbours 6 O at 1.82–2.01 Å
Al ×8 at 0.5287 0.3757 0.5865; neighbours 4 O at 1.74–1.79 Å
Al ×4 at 0.0000 0.8758 0.2500; neighbours 6 O at 1.86–1.89 Å
Al ×8 at 0.6061 0.2335 0.3656; neighbours 6 O at 1.78–2.10 Å
Al ×8 at 0.8974 0.8687 0.3861; neighbours 6 O at 1.80–2.00 Å
Al ×8 at 0.6031 0.5113 0.3670; neighbours 6 O at 1.82–1.97 Å
Al ×8 at 0.6934 0.8700 0.6560; neighbours 6 O at 1.79–1.99 Å
Al ×8 at 0.6966 0.0033 0.4080; neighbours 6 O at 1.83–1.97 Å
Al ×4 at 0.0000 0.6163 0.2500; neighbours 6 O at 1.87–2.00 Å
O ×8 at 0.6554 0.1250 0.3055; neighbours 3 Al at 1.78–1.83 Å
O ×8 at 0.5437 0.2352 0.6679; neighbours 1 Al at 1.74 Å, 1 Ti at 1.92 Å, 2 La at 2.56–2.83 Å
O ×8 at 0.5430 0.0013 0.6660; neighbours 1 Al at 1.87 Å, 1 Ti at 1.88 Å, 3 La at 2.63–2.92 Å
O ×8 at 0.7386 0.8644 0.5051; neighbours 4 Al at 1.87–1.95 Å
O ×8 at 0.7544 0.2438 0.2424; neighbours 3 Al at 1.78–1.97 Å, 1 Ti at 2.10 Å
O ×8 at 0.5522 0.3783 0.4183; neighbours 4 Al at 1.78–2.10 Å
O ×8 at 0.8542 0.6262 0.6899; neighbours 1 Ti at 1.87 Å, 2 Al at 1.97–2.01 Å, 1 La at 2.56 Å
O ×8 at 0.7541 0.1108 0.4995; neighbours 2 Al at 1.74–1.87 Å, 1 Ti at 1.92 Å
O ×8 at 0.8511 0.5059 0.4488; neighbours 2 Al at 1.88–1.89 Å, 1 Ti at 1.93 Å, 1 La at 2.63 Å
O ×8 at 0.8570 0.9964 0.4520; neighbours 2 Al at 1.83–1.85 Å, 1 Ti at 1.84 Å
O ×8 at 0.5523 0.5062 0.6920; neighbours 4 Al at 1.79–2.00 Å
O ×8 at 0.9488 0.8752 0.5567; neighbours 3 Al at 1.78–1.92 Å, 1 La at 2.73 Å
O ×8 at 0.7459 0.9948 0.7620; neighbours 3 Al at 1.77–1.99 Å, 1 Ti at 2.10 Å
O ×8 at 0.8530 0.7495 0.4496; neighbours 3 Al at 1.80–1.88 Å, 1 La at 2.61 Å
O ×8 at 0.5506 0.7466 0.6944; neighbours 4 Al at 1.89–2.00 Å, 1 La at 2.87 Å
O ×8 at 0.9477 0.3790 0.5797; neighbours 2 Al at 1.86–1.88 Å, 1 Ti at 2.17 Å, 2 La at 2.71–2.93 Å
O ×8 at 0.8539 0.1266 0.7034; neighbours 4 Al at 1.81–1.97 Å
O ×8 at 0.8466 0.8801 0.6982; neighbours 2 Al at 1.82 Å, 1 Ti at 1.95 Å
O ×8 at 0.6450 0.2480 0.5469; neighbours 2 Ti at 1.85–1.99 Å, 1 Al at 1.85 Å
Volume 294.6 Å³ per formula unit, formation energy -3.494 eV/atom

La7YAl8O24
Space group Pm-3m (No. 221), 40 atoms in the conventional cell
Cell: a = 7.513 Å
La ×3 at 0.0000 0.0000 0.5000; neighbours 12 O at 2.65 Å
La ×3 at 0.0000 0.5000 0.5000; neighbours 12 O at 2.66–2.69 Å
La ×1 at 0.5000 0.5000 0.5000; neighbours 12 O at 2.66 Å
Y ×1 at 0.0000 0.0000 0.0000; neighbours 12 O at 2.63 Å
Al ×8 at 0.7514 0.7514 0.7514; neighbours 6 O at 1.87–1.89 Å
O ×12 at 0.7528 0.0000 0.7528; neighbours 2 Al at 1.87 Å, 1 Y at 2.63 Å, 3 La at 2.66–2.69 Å
O ×12 at 0.7506 0.5000 0.7506; neighbours 2 Al at 1.89 Å, 4 La at 2.65 Å
Volume 424.1 Å³ per formula unit, formation energy -3.729 eV/atom
Same arrangement of atoms: La7SmFe8O24, La7SmMn8O24, BaSr7Ti8O24, CsNa7Ta8O24

LaPd2Al3
Space group P6/mmm (No. 191), 6 atoms in the conventional cell
Cell: a = 5.493 Å, c = 4.205 Å
La ×1 at 0.0000 0.0000 0.0000; neighbours 6 Pd at 3.17 Å, 12 Al at 3.46 Å, 2 La at 4.20 Å
Al ×3 at 0.5000 0.0000 0.5000; neighbours 4 Pd at 2.63 Å, 4 Al at 2.75 Å, 4 La at 3.46 Å
Pd ×2 at 0.6667 0.3333 0.0000; neighbours 6 Al at 2.63 Å, 3 Pd at 3.17 Å, 3 La at 3.17 Å
Volume 109.9 Å³ per formula unit, formation energy -0.876 eV/atom
Same arrangement of atoms: LaNi3Zn2, NdNi2Al3, PuPd2Al3, TbCo3Ga2

LaPrAl6
Space group P-6m2 (No. 187), 8 atoms in the conventional cell
Cell: a = 6.565 Å, c = 4.591 Å
La ×1 at 0.0000 0.0000 0.5000; neighbours 12 Al at 3.19–3.30 Å, 6 Pr at 4.43 Å, 2 La at 4.59 Å
Pr ×1 at 0.6667 0.3333 0.0000; neighbours 12 Al at 3.17–3.30 Å, 6 La at 4.43 Å, 2 Pr at 4.59 Å
Al ×3 at 0.4745 0.9489 0.5000; neighbours 6 Al at 2.78 Å, 2 Pr at 3.17 Å, 2 La at 3.30 Å
Al ×3 at 0.1942 0.3883 0.0000; neighbours 6 Al at 2.74–2.79 Å, 2 La at 3.19 Å, 2 Pr at 3.30 Å
Volume 171.4 Å³ per formula unit, formation energy -0.493 eV/atom
Same arrangement of atoms: PrNdAl6


## Relaxed crystal structures (±1.2 kcal/mol per atom)

### LaCu3Al2
Space group Cmmm (No. 65), 12 atoms in the conventional cell
Cell: a = 5.350 Å, b = 9.034 Å, c = 4.195 Å
La ×2; neighbours 10 Cu at 3.04–3.40 Å, 8 Al at 3.36 Å, 2 La at 4.20 Å
Al ×4; neighbours 6 Cu at 2.61–2.62 Å, 2 Al at 2.67 Å, 4 La at 3.36 Å
Cu ×4; neighbours 5 Cu at 2.57–3.10 Å, 4 Al at 2.61 Å, 3 La at 3.04 Å
Cu ×2; neighbours 4 Cu at 2.57 Å, 4 Al at 2.62 Å, 4 La at 3.40 Å
Volume 101.4 Å³ per formula unit, formation energy -54 kcal/mol

### LiTl2InCl6
Space group Fm-3m (No. 225), 40 atoms in the conventional cell
Cell: a = 9.948 Å
Li ×4; neighbours 6 Cl at 2.49 Å
Tl ×8; neighbours 12 Cl at 3.52 Å
In ×4; neighbours 6 Cl at 2.48 Å
Cl ×24; neighbours 1 In at 2.48 Å, 1 Li at 2.49 Å, 4 Tl at 3.52 Å
Volume 246.2 Å³ per formula unit, formation energy -327 kcal/mol

### CoSbSe
Space group P2/m (No. 10), 6 atoms in the conventional cell
Cell: a = 5.228 Å, b = 3.534 Å, c = 6.069 Å, β = 95.04 °
Co ×1; neighbours 4 Se at 2.38 Å, 2 Sb at 2.51 Å
Co ×1; neighbours 2 Se at 2.38 Å, 4 Sb at 2.52 Å
Sb ×2; neighbours 3 Co at 2.51–2.52 Å, 1 Sb at 2.75 Å
Se ×2; neighbours 3 Co at 2.38 Å
Volume 55.8 Å³ per formula unit, formation energy -20 kcal/mol

### MoSO
Space group P4bm (No. 100), 12 atoms in the conventional cell
Cell: a = 5.891 Å, c = 5.956 Å
Mo ×4; neighbours 3 O at 2.04–2.09 Å, 3 S at 2.32–2.42 Å, 1 Mo at 2.50 Å
S ×4; neighbours 3 Mo at 2.32–2.42 Å
O ×4; neighbours 3 Mo at 2.04–2.09 Å
Volume 51.7 Å³ per formula unit, formation energy -67 kcal/mol


## Crystal structures of Na3LaAlP3O12 (±3 kcal/mol)

A) P1, 248.2 Å³ per formula unit, energy above the lowest 2.4 kcal/mol; a = 8.652 Å, b = 8.913 Å, c = 12.887 Å, α = 91.7 °, β = 92.0 °, γ = 90.3 °
   Na: 5 to 8 O at 2.18–3.04 Å
   La: 7 to 9 O at 2.21–3.41 Å
   Al: 5 to 6 O at 1.79–2.03 Å
   P: 4 O at 1.51–1.56 Å
   O: 1 P at 1.51–1.56 Å, 0 to 4 Na at 2.18–3.04 Å, 0 to 2 La at 2.21–3.41 Å, 0 to 1 Al at 1.79–2.03 Å
B) P1, 247.0 Å³ per formula unit, energy above the lowest 0.0 kcal/mol; a = 8.831 Å, b = 8.831 Å, c = 21.852 Å, α = 91.2 °, β = 90.2 °, γ = 119.5 °
   Na: 5 to 9 O at 2.11–3.03 Å
   La: 7 to 9 O at 2.33–3.41 Å
   Al: 4 to 6 O at 1.74–2.07 Å
   P: 4 O at 1.49–1.58 Å
   O: 1 P at 1.49–1.58 Å, 0 to 2 La at 2.33–3.41 Å, 0 to 3 Na at 2.11–3.03 Å, 0 to 1 Al at 1.74–2.07 Å